## Crystal structures (calculated, machine-learned potential, ±0.05 eV/atom)

Na14La6Nb2Si9S3O48
Space group P1 (No. 1), 246 atoms in the conventional cell
Cell: a = 9.258 Å, b = 15.805 Å, c = 22.590 Å, α = 89.81 °, β = 89.93 °, γ = 89.45 °
Na: neighbours 4 to 8 O at 2.13–3.03 Å
La: neighbours 6 to 9 O at 2.29–3.41 Å
Nb: neighbours 6 O at 1.83–2.47 Å
Si: neighbours 4 O at 1.59–1.75 Å
S: neighbours 4 O at 1.44–1.50 Å
O: neighbours 0 to 1 S at 1.44–1.50 Å, 0 to 2 La at 2.29–3.41 Å, 0 to 4 Na at 2.13–3.03 Å, 0 to 1 Si at 1.59–1.75 Å, 0 to 1 Nb at 1.83–2.47 Å
Volume 1101.8 Å³ per formula unit, formation energy -2.807 eV/atom

Er12Mn5C15
Space group P-62m (No. 189), 32 atoms in the conventional cell
Cell: a = 10.344 Å, c = 4.952 Å
Er ×3 at 0.7943 0.7943 0.0000
Er ×6 at 0.8134 0.2689 0.5000
Er ×3 at 0.4317 0.4317 0.0000
Mn ×3 at 0.1518 0.1518 0.5000
Mn ×2 at 0.6667 0.3333 0.0000
C ×3 at 0.3272 0.3272 0.5000
C ×3 at 0.7926 0.7926 0.5000
C ×3 at 0.4576 0.4576 0.5000
C ×6 at 0.8058 0.2789 0.0000
Volume 458.8 Å³ per formula unit, formation energy -0.467 eV/atom

RbSb
Space group P2_12_12_1 (No. 19), 16 atoms in the conventional cell
Cell: a = 7.125 Å, b = 7.244 Å, c = 12.717 Å
Rb ×4 at 0.8261 0.3416 0.7139
Rb ×4 at 0.0922 0.6004 0.4174
Sb ×4 at 0.5903 0.4479 0.4661
Sb ×4 at 0.3242 0.3320 0.6221
Volume 82.0 Å³ per formula unit, formation energy -0.505 eV/atom

MgMoW2Se4S2
Space group P1 (No. 1), 10 atoms in the conventional cell
Cell: a = 3.235 Å, b = 3.235 Å, c = 32.566 Å, α = 87.40 °, β = 87.24 °, γ = 60.00 °
Mg ×1 at 0.2672 0.2253 0.2298
Mo ×1 at 0.8871 0.8539 0.3690
W ×1 at 0.6433 0.5981 0.0981
W ×1 at 0.1472 0.1322 0.5691
Se ×1 at 0.2027 0.1725 0.4207
Se ×1 at 0.8317 0.8137 0.5172
Se ×1 at 0.7962 0.7841 0.6210
Se ×1 at 0.2381 0.2020 0.3172
S ×1 at 0.3260 0.2783 0.0509
S ×1 at 0.2937 0.2512 0.1456
Volume 294.8 Å³ per formula unit, formation energy -0.640 eV/atom